# Relaxed crystal structures (calculated, from a machine-learned potential, ±0.03 eV/atom)

### LiCrPO5
Space group Pm (No. 6), 32 atoms in the conventional cell
Cell: a = 7.034 Å, b = 6.240 Å, c = 7.293 Å, β = 90.07 °
Li ×2 at 0.9956 0.7639 0.0022
Li ×2 at 0.4989 0.2458 0.4954
Cr ×1 at 0.8587 0.5000 0.2679
Cr ×1 at 0.6543 0.0000 0.7712
Cr ×1 at 0.3638 0.5000 0.2303
Cr ×1 at 0.1552 0.0000 0.7260
P ×1 at 0.1186 0.5000 0.6279
P ×1 at 0.3787 0.0000 0.1238
P ×1 at 0.6246 0.5000 0.8730
P ×1 at 0.8795 0.0000 0.3734
O ×2 at 0.1214 0.6962 0.7576
O ×2 at 0.8729 0.8068 0.2444
O ×1 at 0.8846 0.0000 0.8362
O ×1 at 0.0630 0.0000 0.4834
O ×1 at 0.1275 0.5000 0.1859
O ×1 at 0.3854 0.0000 0.6613
O ×1 at 0.2027 0.0000 0.9975
O ×1 at 0.8037 0.5000 0.9937
O ×2 at 0.3712 0.8078 0.2538
O ×1 at 0.9364 0.5000 0.5168
O ×1 at 0.4429 0.5000 0.9887
O ×1 at 0.5621 0.0000 0.0146
O ×1 at 0.5930 0.5000 0.3229
O ×2 at 0.6215 0.3043 0.7451
O ×1 at 0.7035 0.0000 0.4999
O ×1 at 0.2989 0.5000 0.5087
Volume 80.0 Å³ per formula unit, formation energy -2.365 eV/atom

---

### LiCr2P3O12
Space group Pna2_1 (No. 33), 72 atoms in the conventional cell
Cell: a = 8.382 Å, b = 8.373 Å, c = 11.755 Å
Li ×4 at 0.2161 0.0329 0.8178
Cr ×4 at 0.5232 0.5027 0.6149
Cr ×4 at 0.0367 0.5047 0.8796
P ×4 at 0.6043 0.1394 0.1441
P ×4 at 0.6066 0.6473 0.3554
P ×4 at 0.7499 0.7160 0.0001
O ×4 at 0.0459 0.9041 0.4711
O ×4 at 0.0136 0.5655 0.7302
O ×4 at 0.6047 0.8311 0.3468
O ×4 at 0.3435 0.3904 0.5837
O ×4 at 0.9428 0.5859 0.5267
O ×4 at 0.5907 0.3212 0.1610
O ×4 at 0.3336 0.8926 0.9155
O ×4 at 0.3583 0.6811 0.0705
O ×4 at 0.6307 0.8118 0.9280
O ×4 at 0.2248 0.9110 0.6740
O ×4 at 0.2233 0.4016 0.8307
O ×4 at 0.5117 0.4216 0.7695
Volume 206.2 Å³ per formula unit, formation energy -2.297 eV/atom

---

### Li3CrP2O8
Space group R3 (No. 146), 126 atoms in the conventional cell
Cell: a = 8.293 Å, c = 22.293 Å
Li ×9 at 0.0333 0.3415 0.1152
Li ×9 at 0.9861 0.6170 0.2153
Li ×3 at 0.6667 0.3333 0.1662
Li ×3 at 0.6667 0.3333 0.2843
Li ×3 at 0.3333 0.6667 0.1969
Cr ×3 at 0.3333 0.6667 0.3162
Cr ×3 at 0.0000 0.0000 0.1522
Cr ×3 at 0.3333 0.6667 0.0217
P ×9 at 0.0129 0.2942 0.2521
P ×9 at 0.9656 0.6300 0.0845
O ×9 at 0.8122 0.2461 0.2429
O ×9 at 0.2219 0.1355 0.1023
O ×9 at 0.7876 0.8315 0.3076
O ×9 at 0.7601 0.8514 0.1965
O ×9 at 0.1355 0.5107 0.2534
O ×9 at 0.5074 0.4315 0.1364
O ×9 at 0.6800 0.1447 0.0290
O ×9 at 0.1786 0.7303 0.0747
Volume 147.5 Å³ per formula unit, formation energy -2.575 eV/atom
Same arrangement of atoms: Li3FeP2O8

---

### Li7Cr7P8O34
Space group P2_1 (No. 4), 112 atoms in the conventional cell
Cell: a = 7.904 Å, b = 19.713 Å, c = 9.621 Å, β = 111.59 °
Li ×2 at 0.8980 0.9943 0.2577
Li ×2 at 0.7433 0.3805 0.8386
Li ×2 at 0.7293 0.1214 0.3371
Li ×2 at 0.4623 0.9160 0.8437
Li ×2 at 0.6931 0.2823 0.0993
Li ×2 at 0.4587 0.5836 0.3422
Li ×2 at 0.6989 0.2169 0.6033
Cr ×2 at 0.9999 0.6596 0.7911
Cr ×2 at 0.9021 0.0818 0.8663
Cr ×2 at 0.0052 0.8404 0.2957
Cr ×2 at 0.8948 0.4189 0.3627
Cr ×2 at 0.7313 0.6418 0.9415
Cr ×2 at 0.7380 0.8585 0.4486
Cr ×2 at 0.4969 0.9995 0.2525
P ×2 at 0.0588 0.7313 0.0830
P ×2 at 0.8364 0.4917 0.0577
P ×2 at 0.0668 0.7688 0.5873
P ×2 at 0.6239 0.0858 0.0322
P ×2 at 0.6551 0.8646 0.1470
P ×2 at 0.8420 0.0083 0.5610
P ×2 at 0.6144 0.4124 0.5245
P ×2 at 0.6519 0.6376 0.6404
O ×2 at 0.8877 0.3015 0.8462
O ×2 at 0.8335 0.1777 0.8006
O ×2 at 0.9532 0.6103 0.9360
O ×2 at 0.8841 0.2294 0.0546
O ×2 at 0.0408 0.4864 0.0941
O ×2 at 0.8779 0.1988 0.3417
O ×2 at 0.8257 0.3228 0.2975
O ×2 at 0.7341 0.6960 0.7555
O ×2 at 0.9577 0.8922 0.4375
O ×2 at 0.8212 0.9025 0.1395
O ×2 at 0.8800 0.2706 0.5522
O ×2 at 0.0455 0.0142 0.5942
O ×2 at 0.8565 0.7201 0.0502
O ×2 at 0.8035 0.0939 0.1705
O ×2 at 0.6610 0.0766 0.8872
O ×2 at 0.7401 0.4743 0.8916
O ×2 at 0.8145 0.5674 0.0999
O ×2 at 0.7703 0.4426 0.1496
O ×2 at 0.5719 0.5941 0.7417
O ×2 at 0.7416 0.8053 0.2576
O ×2 at 0.5466 0.0194 0.0685
O ×2 at 0.8187 0.6051 0.6249
O ×2 at 0.8648 0.7802 0.5550
O ×2 at 0.7892 0.3999 0.6618
O ×2 at 0.6543 0.4233 0.3808
O ×2 at 0.7463 0.0231 0.3913
O ×2 at 0.8225 0.9329 0.6055
O ×2 at 0.7749 0.0582 0.6499
O ×2 at 0.5717 0.9051 0.2491
O ×2 at 0.4906 0.3468 0.9989
O ×2 at 0.4952 0.6477 0.9747
O ×2 at 0.5380 0.4791 0.5604
O ×2 at 0.5010 0.1548 0.5025
O ×2 at 0.5117 0.8516 0.4912
Volume 697.0 Å³ per formula unit, formation energy -2.450 eV/atom

---

### Li3Cr3P4O16
Space group P2_1 (No. 4), 52 atoms in the conventional cell
Cell: a = 7.392 Å, b = 7.781 Å, c = 10.019 Å, β = 93.92 °
Li ×2 at 0.3567 0.3611 0.4245
Li ×2 at 0.1628 0.6288 0.8282
Li ×2 at 0.6485 0.8679 0.0744
Cr ×2 at 0.1433 0.6415 0.3204
Cr ×2 at 0.7451 0.5097 0.6254
Cr ×2 at 0.7351 0.4948 0.1233
P ×2 at 0.4471 0.2020 0.6450
P ×2 at 0.5572 0.6908 0.8559
P ×2 at 0.9403 0.3003 0.3905
P ×2 at 0.9493 0.3101 0.9023
O ×2 at 0.6525 0.7009 0.7227
O ×2 at 0.1458 0.7992 0.4706
O ×2 at 0.1024 0.4310 0.9114
O ×2 at 0.1527 0.7994 0.9722
O ×2 at 0.1911 0.8508 0.2210
O ×2 at 0.2042 0.8562 0.7147
O ×2 at 0.3048 0.1440 0.5357
O ×2 at 0.2974 0.1367 0.0338
O ×2 at 0.3881 0.5797 0.3530
O ×2 at 0.3655 0.1933 0.7802
O ×2 at 0.4037 0.5676 0.8420
O ×2 at 0.4905 0.8815 0.3957
O ×2 at 0.5015 0.3746 0.1043
O ×2 at 0.0077 0.1256 0.8485
O ×2 at 0.9047 0.9301 0.5955
O ×2 at 0.0092 0.1223 0.3563
Volume 287.5 Å³ per formula unit, formation energy -2.519 eV/atom

---

### Li2CrP2O7
Space group P2_1/c (No. 14), 96 atoms in the conventional cell
Cell: a = 11.263 Å, b = 9.599 Å, c = 9.715 Å, β = 102.80 °
Li ×4 at 0.4438 0.2773 0.1089
Li ×4 at 0.5488 0.5661 0.1738
Li ×4 at 0.0244 0.8904 0.0858
Li ×4 at 0.9653 0.0856 0.3361
Cr ×4 at 0.6744 0.0708 0.2062
Cr ×4 at 0.8240 0.7849 0.2667
P ×4 at 0.7602 0.5499 0.0299
P ×4 at 0.8996 0.2991 0.1156
P ×4 at 0.2444 0.0584 0.0595
P ×4 at 0.4193 0.8341 0.1168
O ×4 at 0.6305 0.5870 0.0274
O ×4 at 0.5600 0.1626 0.0321
O ×4 at 0.7242 0.9196 0.0831
O ×4 at 0.8543 0.6429 0.1225
O ×4 at 0.7809 0.3981 0.0953
O ×4 at 0.8618 0.1673 0.1767
O ×4 at 0.0026 0.3757 0.2210
O ×4 at 0.0685 0.7130 0.0253
O ×4 at 0.2902 0.9056 0.1123
O ×4 at 0.1120 0.0603 0.0603
O ×4 at 0.2161 0.4564 0.1211
O ×4 at 0.4091 0.6861 0.1678
O ×4 at 0.3143 0.1631 0.1681
O ×4 at 0.5099 0.9142 0.2269
Volume 128.0 Å³ per formula unit, formation energy -2.529 eV/atom